## Crystal structures (calculated, ±0.03 eV/atom)

### NaPNO3
Space group P6_3mc (No. 186), 12 atoms in the conventional cell
Cell: a = 5.676 Å, c = 6.121 Å
Na ×2 at 0.0000 0.0000 0.4947
P ×2 at 0.3333 0.6667 0.1774
N ×2 at 0.3333 0.6667 0.8982
O ×6 at 0.6277 0.8138 0.2490
Volume 85.4 Å³ per formula unit, formation energy -0.931 eV/atom

### Na4P2NO16
Space group P-1 (No. 2), 46 atoms in the conventional cell
Cell: a = 5.124 Å, b = 11.888 Å, c = 14.116 Å, α = 75.34 °, β = 79.58 °, γ = 77.58 °
Na ×2 at 0.6855 0.7228 0.0131
Na ×2 at 0.4226 0.7769 0.4870
Na ×2 at 0.3932 0.3822 0.7238
Na ×2 at 0.4991 0.1181 0.7759
P ×2 at 0.1708 0.6890 0.1669
P ×2 at 0.0272 0.8107 0.3333
N ×2 at 0.9342 0.7498 0.2501
O ×2 at 0.4121 0.7525 0.1431
O ×2 at 0.3083 0.7474 0.3570
O ×2 at 0.0482 0.6984 0.0753
O ×2 at 0.8231 0.8012 0.4250
O ×2 at 0.2364 0.5646 0.2294
O ×2 at 0.0303 0.9352 0.2708
O ×2 at 0.4603 0.4778 0.4720
O ×2 at 0.4110 0.0221 0.0277
O ×2 at 0.4466 0.0506 0.3699
O ×2 at 0.8670 0.4490 0.1301
O ×2 at 0.1785 0.3170 0.3443
O ×2 at 0.8418 0.1825 0.1554
O ×2 at 0.6163 0.0940 0.3891
O ×2 at 0.0995 0.4059 0.1108
O ×2 at 0.6433 0.1563 0.1387
O ×2 at 0.9374 0.3434 0.3612
Volume 402.5 Å³ per formula unit, formation energy -1.083 eV/atom

* * *

## Crystal structures (±0.7 kcal/mol per atom)

Na3TiP3NO9
Space group P2_12_12_1 (No. 19), 68 atoms in the conventional cell
Cell: a = 9.289 Å, b = 9.495 Å, c = 9.662 Å
Na ×4 at 0.2401 0.7398 0.7464; neighbours 6 O at 2.42–2.70 Å
Na ×4 at 0.1526 0.8613 0.1385; neighbours 6 O at 2.30–2.52 Å
Na ×4 at 0.4636 0.9425 0.9311; neighbours 5 O at 2.31–2.92 Å
Ti ×4 at 0.8334 0.8324 0.6751; neighbours 6 O at 1.97–2.08 Å
P ×4 at 0.0868 0.0052 0.8415; neighbours 3 O at 1.49–1.53 Å, 1 N at 1.72 Å
P ×4 at 0.3368 0.5842 0.0002; neighbours 3 O at 1.50–1.53 Å, 1 N at 1.73 Å
P ×4 at 0.0011 0.6675 0.4182; neighbours 3 O at 1.50–1.53 Å, 1 N at 1.72 Å
N ×4 at 0.5496 0.9476 0.4529; neighbours 3 P at 1.72–1.73 Å
O ×4 at 0.6234 0.3653 0.2435; neighbours 1 P at 1.52 Å, 1 Ti at 2.03 Å, 1 Na at 2.37 Å
O ×4 at 0.2904 0.0556 0.4216; neighbours 1 P at 1.49 Å, 3 Na at 2.30–2.59 Å
O ×4 at 0.5733 0.2016 0.5573; neighbours 1 P at 1.50 Å, 3 Na at 2.31–2.59 Å
O ×4 at 0.4243 0.9116 0.6940; neighbours 1 P at 1.50 Å, 3 Na at 2.33–2.42 Å
O ×4 at 0.8608 0.2382 0.1313; neighbours 1 P at 1.53 Å, 1 Ti at 1.97 Å, 1 Na at 2.52 Å
O ×4 at 0.7513 0.8786 0.8706; neighbours 1 P at 1.52 Å, 1 Ti at 2.08 Å, 2 Na at 2.46–2.80 Å
O ×4 at 0.9774 0.3953 0.7573; neighbours 1 P at 1.53 Å, 1 Ti at 1.97 Å, 1 Na at 2.50 Å
O ×4 at 0.0932 0.2820 0.0181; neighbours 1 P at 1.53 Å, 1 Ti at 2.04 Å, 2 Na at 2.70–2.92 Å
O ×4 at 0.7339 0.9726 0.1096; neighbours 1 P at 1.53 Å, 1 Ti at 2.05 Å, 1 Na at 2.45 Å
Volume 213.0 Å³ per formula unit, formation energy -975 kcal/mol

Na2PdN4O8
Space group Pna2_1 (No. 33), 60 atoms in the conventional cell
Cell: a = 15.219 Å, b = 4.541 Å, c = 11.151 Å
Na ×4 at 0.3339 0.7628 0.7465; neighbours 7 O at 2.37–2.66 Å
Na ×4 at 0.4144 0.2744 0.4006; neighbours 8 O at 2.37–2.97 Å
Pd ×4 at 0.6242 0.0027 0.5733; neighbours 4 N at 2.01–2.04 Å
N ×4 at 0.7458 0.0969 0.5138; neighbours 2 O at 1.23 Å, 1 Pd at 2.01 Å
N ×4 at 0.9977 0.4151 0.1340; neighbours 2 O at 1.23 Å, 1 Pd at 2.01 Å
N ×4 at 0.1023 0.7787 0.4341; neighbours 2 O at 1.24 Å, 1 Pd at 2.04 Å
N ×4 at 0.1467 0.2211 0.7136; neighbours 2 O at 1.24 Å, 1 Pd at 2.03 Å
O ×4 at 0.8089 0.0025 0.1956; neighbours 1 N at 1.24 Å, 2 Na at 2.49–2.97 Å
O ×4 at 0.1884 0.9927 0.0674; neighbours 1 N at 1.23 Å, 2 Na at 2.37–2.62 Å
O ×4 at 0.5076 0.2278 0.2276; neighbours 1 N at 1.24 Å, 2 Na at 2.40–2.42 Å
O ×4 at 0.9447 0.0044 0.9528; neighbours 1 N at 1.24 Å, 1 Na at 2.46 Å
O ×4 at 0.8621 0.2525 0.8350; neighbours 1 N at 1.24 Å, 2 Na at 2.45–2.58 Å
O ×4 at 0.0633 0.4958 0.0780; neighbours 1 N at 1.23 Å, 2 Na at 2.37–2.66 Å
O ×4 at 0.8857 0.7352 0.3139; neighbours 1 N at 1.24 Å, 2 Na at 2.47–2.55 Å
O ×4 at 0.7446 0.7563 0.9248; neighbours 1 N at 1.24 Å, 2 Na at 2.41–2.44 Å
Volume 192.6 Å³ per formula unit, formation energy -226 kcal/mol

Na2PdW6N2S2O6
Space group P1 (No. 1), 19 atoms in the conventional cell
Cell: a = 5.420 Å, b = 6.596 Å, c = 8.569 Å, α = 68.83 °, β = 83.99 °, γ = 84.61 °
Na ×1 at 0.7248 0.2797 0.6392; neighbours 5 O at 2.26–2.60 Å, 1 N at 2.42 Å
Na ×1 at 0.2810 0.7043 0.3756; neighbours 5 O at 2.44–2.82 Å, 1 N at 2.50 Å
Pd ×1 at 0.7925 0.0085 0.3433; neighbours 1 S at 2.19 Å, 2 W at 2.67–2.79 Å
W ×1 at 0.2370 0.5338 0.8489; neighbours 2 O at 2.26 Å, 4 W at 2.50–2.66 Å
W ×1 at 0.8537 0.4841 0.1445; neighbours 1 O at 2.10 Å, 4 W at 2.51–2.63 Å
W ×1 at 0.0675 0.1654 0.0529; neighbours 2 N at 1.99–2.00 Å, 1 O at 2.30 Å, 5 W at 2.61–2.84 Å, 1 Pd at 2.67 Å
W ×1 at 0.9903 0.8431 0.9389; neighbours 2 N at 2.05 Å, 1 O at 2.31 Å, 5 W at 2.51–2.82 Å
W ×1 at 0.5015 0.7252 0.9665; neighbours 1 N at 1.92 Å, 1 O at 2.06 Å, 5 W at 2.50–2.82 Å
W ×1 at 0.5599 0.2747 0.0577; neighbours 1 N at 1.97 Å, 1 O at 2.06 Å, 5 W at 2.53–2.84 Å, 1 Pd at 2.79 Å
S ×1 at 0.7501 0.7629 0.5961; neighbours 3 O at 1.52–1.62 Å, 1 Pd at 2.19 Å
S ×1 at 0.2228 0.2162 0.4296; neighbours 3 O at 1.48–1.62 Å
N ×1 at 0.2680 0.8892 0.0657; neighbours 3 W at 1.92–2.05 Å, 1 Na at 2.50 Å
N ×1 at 0.7894 0.1255 0.9350; neighbours 3 W at 1.97–2.06 Å, 1 Na at 2.42 Å
O ×1 at 0.7155 0.8622 0.7450; neighbours 1 S at 1.62 Å, 2 W at 2.06–2.31 Å, 1 Na at 2.57 Å
O ×1 at 0.3064 0.1598 0.2617; neighbours 1 S at 1.62 Å, 2 W at 2.06–2.30 Å, 1 Na at 2.82 Å
O ×1 at 0.5161 0.6364 0.6236; neighbours 1 S at 1.53 Å, 1 W at 2.26 Å, 2 Na at 2.47 Å
O ×1 at 0.4335 0.3233 0.4576; neighbours 1 S at 1.48 Å, 2 Na at 2.26–2.44 Å
O ×1 at 0.9679 0.5968 0.6475; neighbours 1 S at 1.52 Å, 1 W at 2.27 Å, 2 Na at 2.60–2.65 Å
O ×1 at 0.0221 0.4088 0.3706; neighbours 1 S at 1.56 Å, 1 W at 2.10 Å, 2 Na at 2.52–2.59 Å
Volume 283.6 Å³ per formula unit, formation energy -203 kcal/mol

Na2PrN5O16
Space group P2/c (No. 13), 192 atoms in the conventional cell
Cell: a = 20.820 Å, b = 7.972 Å, c = 14.675 Å, β = 90.26 °
Na ×4 at 0.3735 0.6953 0.1597; neighbours 8 O at 2.41–2.72 Å
Na ×4 at 0.3780 0.7871 0.4626; neighbours 9 O at 2.36–2.91 Å
Na ×4 at 0.1288 0.8138 0.0446; neighbours 9 O at 2.37–3.01 Å
Na ×4 at 0.1147 0.7005 0.3783; neighbours 9 O at 2.35–3.03 Å
Pr ×2 at 0.5000 0.2030 0.2500; neighbours 12 O at 2.54–2.67 Å
Pr ×2 at 0.0000 0.1849 0.2500; neighbours 12 O at 2.55–2.64 Å
Pr ×4 at 0.2513 0.2035 0.2499; neighbours 12 O at 2.52–2.70 Å
N ×4 at 0.3211 0.5141 0.3096; neighbours 3 O at 1.23–1.27 Å
N ×4 at 0.0778 0.8779 0.2132; neighbours 3 O at 1.22–1.27 Å
N ×4 at 0.4953 0.5034 0.3735; neighbours 3 O at 1.22–1.28 Å
N ×4 at 0.4283 0.0013 0.1086; neighbours 3 O at 1.22–1.27 Å
N ×4 at 0.2487 0.2987 0.0536; neighbours 3 O at 1.22–1.28 Å
N ×4 at 0.2514 0.8834 0.1426; neighbours 3 O at 1.22–1.27 Å
N ×4 at 0.8202 0.0164 0.1033; neighbours 3 O at 1.23–1.27 Å
N ×4 at 0.1222 0.3854 0.2815; neighbours 3 O at 1.24–1.27 Å
N ×4 at 0.9962 0.2778 0.4505; neighbours 3 O at 1.23–1.27 Å
N ×4 at 0.3756 0.0785 0.3364; neighbours 3 O at 1.24–1.28 Å
O ×4 at 0.3018 0.4141 0.3689; neighbours 1 N at 1.25 Å, 1 Pr at 2.64 Å
O ×4 at 0.3078 0.4797 0.2268; neighbours 1 N at 1.27 Å, 1 Na at 2.41 Å, 1 Pr at 2.52 Å
O ×4 at 0.3522 0.6414 0.3269; neighbours 1 N at 1.23 Å, 2 Na at 2.36–2.53 Å
O ×4 at 0.0644 0.9781 0.1499; neighbours 1 N at 1.26 Å, 1 Na at 2.43 Å, 1 Pr at 2.59 Å
O ×4 at 0.1074 0.7476 0.1995; neighbours 1 N at 1.22 Å, 2 Na at 2.38–2.65 Å
O ×4 at 0.0598 0.9170 0.2928; neighbours 1 N at 1.27 Å, 1 Na at 2.42 Å, 1 Pr at 2.55 Å
O ×4 at 0.5450 0.4765 0.3248; neighbours 1 N at 1.28 Å, 1 Na at 2.44 Å, 1 Pr at 2.61 Å
O ×4 at 0.4522 0.3926 0.3707; neighbours 1 N at 1.26 Å, 1 Pr at 2.54 Å
O ×4 at 0.4904 0.6300 0.4197; neighbours 1 N at 1.22 Å, 1 Na at 2.73 Å
O ×4 at 0.4450 0.1519 0.0949; neighbours 1 N at 1.27 Å, 1 Na at 2.43 Å, 1 Pr at 2.58 Å
O ×4 at 0.3953 0.9253 0.0531; neighbours 1 N at 1.22 Å, 2 Na at 2.45–2.67 Å
O ×4 at 0.4462 0.9344 0.1823; neighbours 1 N at 1.26 Å, 1 Na at 2.46 Å, 1 Pr at 2.61 Å
O ×4 at 0.2985 0.2302 0.0889; neighbours 1 N at 1.28 Å, 1 Na at 2.50 Å, 1 Pr at 2.57 Å
O ×4 at 0.2048 0.3413 0.1079; neighbours 1 N at 1.26 Å, 1 Pr at 2.54 Å
O ×4 at 0.2446 0.6803 0.4716; neighbours 1 N at 1.22 Å, 2 Na at 2.91–3.03 Å
O ×4 at 0.2052 0.9859 0.1375; neighbours 1 N at 1.27 Å, 1 Na at 2.50 Å, 1 Pr at 2.58 Å
O ×4 at 0.2515 0.7524 0.0997; neighbours 1 N at 1.22 Å, 2 Na at 2.72 Å
O ×4 at 0.2978 0.9236 0.1944; neighbours 1 N at 1.27 Å, 1 Na at 2.46 Å, 1 Pr at 2.57 Å
O ×4 at 0.8033 0.1675 0.0923; neighbours 1 N at 1.27 Å, 1 Na at 2.47 Å, 1 Pr at 2.60 Å
O ×4 at 0.8525 0.9444 0.0452; neighbours 1 N at 1.23 Å, 2 Na at 2.35–2.37 Å
O ×4 at 0.8037 0.9440 0.1752; neighbours 1 N at 1.25 Å, 1 Pr at 2.61 Å, 1 Na at 2.70 Å
O ×4 at 0.1241 0.2364 0.2517; neighbours 1 N at 1.27 Å, 2 Pr at 2.62–2.66 Å
O ×4 at 0.0689 0.4512 0.2951; neighbours 1 N at 1.24 Å, 1 Na at 2.52 Å, 1 Pr at 2.64 Å
O ×4 at 0.1732 0.4597 0.2976; neighbours 1 N at 1.24 Å, 1 Na at 2.57 Å, 1 Pr at 2.70 Å
O ×4 at 0.9545 0.3260 0.3941; neighbours 1 N at 1.26 Å, 1 Pr at 2.58 Å
O ×4 at 0.0439 0.1969 0.4188; neighbours 1 N at 1.27 Å, 1 Na at 2.55 Å, 1 Pr at 2.64 Å
O ×4 at 0.9920 0.6937 0.0324; neighbours 1 N at 1.23 Å, 2 Na at 2.58–3.01 Å
O ×4 at 0.4278 0.0229 0.3633; neighbours 1 N at 1.24 Å, 1 Na at 2.60 Å, 1 Pr at 2.67 Å
O ×4 at 0.3239 0.0368 0.3706; neighbours 1 N at 1.24 Å, 1 Na at 2.65 Å, 1 Pr at 2.68 Å
O ×4 at 0.3751 0.1813 0.2698; neighbours 1 N at 1.28 Å, 2 Pr at 2.60–2.62 Å
O ×4 at 0.1276 0.4846 0.4975; neighbours 2 Na at 2.47 Å
O ×4 at 0.3720 0.4931 0.5233; neighbours 2 Na at 2.50 Å
Volume 304.5 Å³ per formula unit, formation energy -484 kcal/mol

Rb4NaW2N5O
Space group P-1 (No. 2), 26 atoms in the conventional cell
Cell: a = 8.085 Å, b = 8.745 Å, c = 9.809 Å, α = 112.29 °, β = 105.57 °, γ = 94.74 °
Rb ×2 at 0.4485 0.1441 0.8707; neighbours 1 O at 2.90 Å, 5 N at 2.94–3.32 Å
Rb ×2 at 0.1393 0.6650 0.4249; neighbours 1 O at 2.86 Å, 4 N at 2.94–3.13 Å
Rb ×2 at 0.3792 0.3627 0.6070; neighbours 1 O at 2.87 Å, 3 N at 2.96–3.12 Å
Rb ×2 at 0.1306 0.9623 0.2285; neighbours 4 N at 2.84–3.40 Å, 1 O at 3.07 Å
Na ×2 at 0.7927 0.7274 0.8704; neighbours 3 N at 2.50–2.72 Å
W ×2 at 0.1332 0.5302 0.9681; neighbours 1 N at 1.74 Å, 1 W at 2.47 Å
W ×2 at 0.8345 0.2384 0.1802; neighbours 3 N at 1.78–2.00 Å
N ×2 at 0.9536 0.7013 0.6737; neighbours 1 W at 1.80 Å, 1 Na at 2.56 Å, 4 Rb at 2.93–3.13 Å
N ×2 at 0.3756 0.7270 0.7506; neighbours 1 N at 1.25 Å, 1 W at 2.00 Å, 4 Rb at 2.96–3.32 Å
N ×2 at 0.7993 0.0285 0.0370; neighbours 1 W at 1.78 Å, 1 Na at 2.50 Å, 4 Rb at 2.84–3.31 Å
N ×2 at 0.5070 0.2564 0.3063; neighbours 1 N at 1.25 Å, 1 O at 1.33 Å
N ×2 at 0.2747 0.5941 0.1567; neighbours 1 W at 1.74 Å, 1 Na at 2.72 Å, 4 Rb at 2.99–3.40 Å
O ×2 at 0.5148 0.1516 0.3759; neighbours 1 N at 1.33 Å, 4 Rb at 2.86–3.07 Å
Volume 302.4 Å³ per formula unit, formation energy -22 kcal/mol

Na3RhN6O12
Space group R-3m (No. 166), 66 atoms in the conventional cell
Cell: a = 7.900 Å, c = 14.636 Å
Na ×6 at 0.0000 0.0000 0.7336; neighbours 6 O at 2.31 Å
Na ×3 at 0.0000 0.0000 0.5000; neighbours 12 O at 2.58–2.85 Å
Rh ×3 at 0.6667 0.3333 0.3333; neighbours 6 N at 2.06 Å
N ×18 at 0.5853 0.7926 0.5897; neighbours 2 O at 1.23 Å, 1 Rh at 2.06 Å
O ×18 at 0.7918 0.2082 0.4942; neighbours 1 N at 1.23 Å, 2 Na at 2.31–2.85 Å
O ×18 at 0.2558 0.1279 0.3701; neighbours 1 N at 1.24 Å, 2 Na at 2.32–2.58 Å
Volume 263.7 Å³ per formula unit, formation energy -366 kcal/mol